## MoN2 polymorphs (computed, ±0.5 kcal/mol)

A) P4/mbm, 25.2 Å³ per formula unit, energy above the lowest 4.0 kcal/mol; a = 4.306 Å, c = 2.722 Å
   Mo (0.500, 0.500, 0.000): 8 N at 2.20 Å, 2 Mo at 2.72 Å
   N (0.886, 0.386, 0.500): 1 N at 1.39 Å, 4 Mo at 2.20 Å
B) Cc, 38.3 Å³ per formula unit, energy above the lowest 0.0 kcal/mol; a = 5.688 Å, b = 5.692 Å, c = 5.427 Å, β = 119.4 °
   Mo (0.537, 0.831, 0.286): 6 N at 1.73–2.35 Å
   N (0.701, 0.884, 0.669): 3 Mo at 1.84–2.12 Å
   N (0.262, 0.121, 0.295): 3 Mo at 1.73–2.35 Å